## Numbers of Se neighbours of Ho, 105 sites with Se alone (computed, from a machine-learned potential)

neighbours,share
6,53%
8,20%
7,12%
9,11%
4,3%

---

## Numbers of Cl neighbours of In, 134 sites with Cl alone

neighbours,share
6,72%
5,7%
4,6%
8,4%
3,4%
2,3%
7,2%
other,1%